Crystal structures (computed, ±1.5 kcal/mol per atom)

### Hf3Si
Space group P6_3/mmc (No. 194), 8 atoms in the conventional cell
Cell: a = 6.028 Å, c = 4.855 Å
Hf ×6 at 0.6579 0.8289 0.2500
Si ×2 at 0.3333 0.6667 0.7500
Volume 76.4 Å³ per formula unit, formation energy -26 kcal/mol

---

### BaCu4AlO7
Space group P6_3mc (No. 186), 26 atoms in the conventional cell
Cell: a = 5.991 Å, c = 9.581 Å
Ba ×2 at 0.3333 0.6667 0.0119
Al ×2 at 0.3333 0.6667 0.3786
Cu ×6 at 0.1788 0.3575 0.6981
Cu ×2 at 0.0000 0.0000 0.9527
O ×6 at 0.1816 0.3631 0.4929
O ×2 at 0.0000 0.0000 0.2572
O ×6 at 0.5213 0.0426 0.7536
Volume 148.9 Å³ per formula unit, formation energy -434 kcal/mol

---

### PuZr2
Space group P-6m2 (No. 187), 3 atoms in the conventional cell
Cell: a = 5.077 Å, c = 3.121 Å
Pu ×1 at 0.6667 0.3333 0.5000
Zr ×1 at 0.3333 0.6667 0.0000
Zr ×1 at 0.0000 0.0000 0.5000
Volume 69.7 Å³ per formula unit, formation energy 1 kcal/mol